## Relaxed crystal structures (computed, from a machine-learned potential, ±0.03 eV/atom)

### SrTaNO2
Space group Pm (No. 6), 15 atoms in the conventional cell
Cell: a = 5.735 Å, b = 3.969 Å, c = 9.062 Å, β = 108.05 °
Sr ×1 at 0.8309 0.5000 0.6791; neighbours 8 O at 2.67–3.09 Å, 4 N at 2.82–2.99 Å
Sr ×1 at 0.5174 0.5000 0.0009; neighbours 10 O at 2.70–3.04 Å, 2 N at 2.85 Å
Sr ×1 at 0.1570 0.5000 0.3320; neighbours 6 O at 2.73–3.03 Å, 6 N at 2.74–2.94 Å
Ta ×1 at 0.3214 0.0000 0.6584; neighbours 2 N at 1.93–2.02 Å, 4 O at 2.00–2.09 Å
Ta ×1 at 0.0184 0.0000 0.0095; neighbours 1 N at 1.89 Å, 5 O at 1.97–2.18 Å
Ta ×1 at 0.6634 0.0000 0.3447; neighbours 3 N at 1.90–2.11 Å, 3 O at 2.00–2.19 Å
N ×1 at 0.0136 0.0000 0.4939; neighbours 2 Ta at 1.93–2.04 Å, 4 Sr at 2.74–2.99 Å
N ×1 at 0.5143 0.0000 0.5055; neighbours 2 Ta at 1.90–2.02 Å, 4 Sr at 2.82–2.94 Å
N ×1 at 0.3324 0.0000 0.1602; neighbours 2 Ta at 1.89–2.11 Å, 4 Sr at 2.85–2.89 Å
O ×1 at 0.3380 0.5000 0.6831; neighbours 2 Ta at 2.00 Å, 4 Sr at 2.74–3.03 Å
O ×1 at 0.9823 0.5000 0.9886; neighbours 2 Ta at 2.00 Å, 4 Sr at 2.67–3.04 Å
O ×1 at 0.6763 0.5000 0.3207; neighbours 2 Ta at 2.00 Å, 4 Sr at 2.73–3.09 Å
O ×1 at 0.6559 0.0000 0.8374; neighbours 2 Ta at 2.09–2.18 Å, 4 Sr at 2.74–2.81 Å
O ×1 at 0.1458 0.0000 0.8268; neighbours 2 Ta at 2.01–2.07 Å, 4 Sr at 2.74–2.98 Å
O ×1 at 0.8329 0.0000 0.1593; neighbours 2 Ta at 1.97–2.19 Å, 4 Sr at 2.77–2.84 Å
Volume 65.4 Å³ per formula unit, formation energy -2.631 eV/atom

### SrTaNO2
Space group P1 (No. 1), 20 atoms in the conventional cell
Cell: a = 5.670 Å, b = 5.673 Å, c = 8.103 Å, α = 89.96 °, β = 89.97 °, γ = 89.97 °
Sr ×1 at 0.0118 0.9916 0.7565; neighbours 8 O at 2.50–3.19 Å, 4 N at 2.76–2.91 Å
Sr ×1 at 0.5089 0.4919 0.7535; neighbours 8 O at 2.56–3.23 Å, 4 N at 2.72–3.00 Å
Sr ×1 at 0.5011 0.4873 0.2731; neighbours 8 O at 2.57–3.24 Å, 4 N at 2.76–2.87 Å
Sr ×1 at 0.9995 0.9814 0.2757; neighbours 8 O at 2.56–3.17 Å, 4 N at 2.64–2.98 Å
Ta ×1 at 0.0005 0.4929 0.9994; neighbours 1 N at 1.87 Å, 5 O at 1.99–2.16 Å
Ta ×1 at 0.0131 0.4846 0.5110; neighbours 3 N at 1.88–2.09 Å, 3 O at 2.01–2.18 Å
Ta ×1 at 0.5058 0.9952 0.0309; neighbours 1 N at 1.88 Å, 5 O at 1.98–2.14 Å
Ta ×1 at 0.4901 0.9858 0.5168; neighbours 3 N at 1.89–2.07 Å, 3 O at 1.99–2.15 Å
N ×1 at 0.5249 0.9830 0.2623; neighbours 2 Ta at 1.88–2.07 Å, 4 Sr at 2.69–2.98 Å
N ×1 at 0.2684 0.7359 0.5177; neighbours 2 Ta at 1.89–2.03 Å, 4 Sr at 2.72–2.85 Å
N ×1 at 0.2309 0.2357 0.4949; neighbours 2 Ta at 1.88–2.05 Å, 4 Sr at 2.64–3.00 Å
N ×1 at 0.0080 0.4784 0.7689; neighbours 2 Ta at 1.87–2.09 Å, 4 Sr at 2.76–2.91 Å
O ×1 at 0.9683 0.5323 0.2630; neighbours 2 Ta at 2.04–2.16 Å, 4 Sr at 2.56–3.13 Å
O ×1 at 0.7776 0.7866 0.5382; neighbours 2 Ta at 1.99–2.18 Å, 4 Sr at 2.50–3.16 Å
O ×1 at 0.7806 0.7858 0.9945; neighbours 2 Ta at 1.98–2.08 Å, 4 Sr at 2.61–3.24 Å
O ×1 at 0.7127 0.2882 0.0179; neighbours 2 Ta at 2.01–2.04 Å, 4 Sr at 2.64–3.19 Å
O ×1 at 0.7196 0.2872 0.5129; neighbours 2 Ta at 2.01–2.15 Å, 4 Sr at 2.56–3.07 Å
O ×1 at 0.4842 0.0314 0.7689; neighbours 2 Ta at 2.06–2.14 Å, 4 Sr at 2.62–3.07 Å
O ×1 at 0.2774 0.7232 0.0130; neighbours 2 Ta at 2.02–2.05 Å, 4 Sr at 2.80–3.03 Å
O ×1 at 0.2168 0.2217 0.0392; neighbours 2 Ta at 1.99–2.08 Å, 4 Sr at 2.65–3.23 Å
Volume 65.2 Å³ per formula unit, formation energy -2.631 eV/atom

### SrTaNO2
Space group Cm (No. 8), 40 atoms in the conventional cell
Cell: a = 11.455 Å, b = 7.976 Å, c = 5.744 Å, β = 90.05 °
Sr ×4 at 0.5071 0.7452 0.9980; neighbours 4 N at 2.70–2.89 Å, 8 O at 2.71–3.11 Å
Sr ×4 at 0.2573 0.7487 0.5044; neighbours 8 O at 2.65–3.03 Å, 4 N at 2.79–3.05 Å
Ta ×2 at 0.2597 0.0000 0.9840; neighbours 2 N at 1.86–2.05 Å, 4 O at 2.00–2.24 Å
Ta ×2 at 0.7560 0.0000 0.0202; neighbours 2 N at 1.86–2.03 Å, 4 O at 2.00–2.24 Å
Ta ×2 at 0.0084 0.0000 0.5090; neighbours 2 N at 1.92–2.17 Å, 4 O at 1.94–2.07 Å
Ta ×2 at 0.5075 0.0000 0.4882; neighbours 2 N at 1.92–2.18 Å, 4 O at 1.94–2.07 Å
N ×2 at 0.3828 0.0000 0.7736; neighbours 2 Ta at 1.86–2.18 Å, 4 Sr at 2.80–2.91 Å
N ×2 at 0.1242 0.0000 0.7506; neighbours 2 Ta at 1.92–2.05 Å, 4 Sr at 2.77–2.89 Å
N ×2 at 0.8704 0.0000 0.2495; neighbours 2 Ta at 1.86–2.17 Å, 4 Sr at 2.79–2.89 Å
N ×2 at 0.6117 0.0000 0.2257; neighbours 2 Ta at 1.92–2.03 Å, 4 Sr at 2.70–3.05 Å
O ×2 at 0.8711 0.0000 0.7433; neighbours 2 Ta at 2.07 Å, 4 Sr at 2.74–2.90 Å
O ×2 at 0.6304 0.0000 0.7212; neighbours 2 Ta at 1.94–2.24 Å, 4 Sr at 2.76–2.94 Å
O ×4 at 0.7439 0.7498 0.9988; neighbours 2 Ta at 2.00 Å, 4 Sr at 2.71–3.02 Å
O ×2 at 0.3587 0.0000 0.2821; neighbours 2 Ta at 2.05–2.07 Å, 4 Sr at 2.65–3.11 Å
O ×2 at 0.1172 0.0000 0.2505; neighbours 2 Ta at 1.94–2.24 Å, 4 Sr at 2.74–2.95 Å
O ×4 at 0.4929 0.2497 0.4999; neighbours 2 Ta at 2.00 Å, 4 Sr at 2.70–3.03 Å
Volume 65.6 Å³ per formula unit, formation energy -2.626 eV/atom

### Sr2TaNO3
Space group Imm2 (No. 44), 14 atoms in the conventional cell
Cell: a = 3.979 Å, b = 12.557 Å, c = 4.108 Å
Sr ×4 at 0.5000 0.8544 0.4782; neighbours 7 O at 2.44–3.00 Å, 2 N at 2.71 Å
Ta ×2 at 0.5000 0.5000 0.4714; neighbours 2 N at 1.89–2.22 Å, 4 O at 2.00–2.03 Å
N ×2 at 0.5000 0.5000 0.0122; neighbours 2 Ta at 1.89–2.22 Å, 4 Sr at 2.71 Å
O ×4 at 0.5000 0.6608 0.5226; neighbours 1 Ta at 2.03 Å, 5 Sr at 2.44–3.00 Å
O ×2 at 0.0000 0.5000 0.5150; neighbours 2 Ta at 2.00 Å, 4 Sr at 2.64–2.86 Å
Volume 102.6 Å³ per formula unit, formation energy -2.754 eV/atom

### SrTaNO2
Space group P2_1 (No. 4), 20 atoms in the conventional cell
Cell: a = 5.710 Å, b = 7.934 Å, c = 5.732 Å, β = 90.68 °
Sr ×2 at 0.5009 0.7573 0.5018; neighbours 8 O at 2.59–3.17 Å, 4 N at 2.69–2.99 Å
Sr ×2 at 0.9958 0.7553 0.9996; neighbours 8 O at 2.56–3.16 Å, 4 N at 2.71–3.00 Å
Ta ×2 at 0.4875 0.5046 0.9846; neighbours 2 N at 1.90–2.04 Å, 4 O at 1.98–2.19 Å
Ta ×2 at 0.0136 0.0026 0.4842; neighbours 2 N at 1.90–2.04 Å, 4 O at 1.98–2.19 Å
N ×2 at 0.2472 0.0108 0.2507; neighbours 2 Ta at 1.90–2.04 Å, 4 Sr at 2.77–2.86 Å
N ×2 at 0.2529 0.5338 0.7507; neighbours 2 Ta at 1.90–2.04 Å, 4 Sr at 2.69–3.00 Å
O ×2 at 0.2623 0.4807 0.2546; neighbours 2 Ta at 2.03–2.19 Å, 4 Sr at 2.62–3.02 Å
O ×2 at 0.9756 0.7479 0.4484; neighbours 2 Ta at 1.98–2.04 Å, 4 Sr at 2.58–3.16 Å
O ×2 at 0.4750 0.2481 0.9486; neighbours 2 Ta at 1.98–2.05 Å, 4 Sr at 2.59–3.15 Å
O ×2 at 0.2378 0.9587 0.7544; neighbours 2 Ta at 2.03–2.19 Å, 4 Sr at 2.56–3.17 Å
Volume 64.9 Å³ per formula unit, formation energy -2.640 eV/atom

### Sr2Ti6N2O11
Space group Cm (No. 8), 42 atoms in the conventional cell
Cell: a = 14.989 Å, b = 3.808 Å, c = 9.175 Å, β = 97.85 °
Sr ×2 at 0.4526 0.0000 0.2188; neighbours 8 O at 2.60–3.20 Å, 3 N at 2.89–3.15 Å
Sr ×2 at 0.0517 0.5000 0.7667; neighbours 8 O at 2.64–3.34 Å, 3 N at 3.07–3.29 Å
Ti ×2 at 0.3847 0.5000 0.9061; neighbours 3 N at 1.85–1.95 Å, 3 O at 2.01–2.28 Å
Ti ×2 at 0.3324 0.5000 0.5625; neighbours 6 O at 1.81–2.18 Å
Ti ×2 at 0.2636 0.5000 0.2348; neighbours 6 O at 1.76–2.14 Å
Ti ×2 at 0.2449 0.0000 0.7762; neighbours 5 O at 1.84–2.25 Å, 1 N at 1.85 Å
Ti ×2 at 0.1630 0.0000 0.4416; neighbours 6 O at 1.77–2.25 Å
Ti ×2 at 0.1166 0.0000 0.0893; neighbours 1 N at 1.80 Å, 5 O at 1.90–2.23 Å
N ×2 at 0.3563 0.0000 0.8917; neighbours 3 Ti at 1.85–1.95 Å, 2 Sr at 3.15–3.29 Å
N ×2 at 0.0005 0.0000 0.0049; neighbours 2 Ti at 1.80–1.85 Å, 4 Sr at 2.89–3.07 Å
O ×2 at 0.4306 0.5000 0.7016; neighbours 2 Ti at 1.81–2.08 Å, 2 Sr at 2.64 Å
O ×2 at 0.3738 0.5000 0.3859; neighbours 2 Ti at 1.81–2.01 Å, 2 Sr at 2.81 Å
O ×2 at 0.3363 0.5000 0.0997; neighbours 2 Ti at 1.76–2.01 Å, 2 Sr at 2.71 Å
O ×2 at 0.2971 0.0000 0.5726; neighbours 4 Ti at 1.98–2.20 Å
O ×2 at 0.2424 0.0000 0.2506; neighbours 4 Ti at 1.94–2.25 Å, 1 Sr at 3.20 Å
O ×2 at 0.2541 0.5000 0.7460; neighbours 4 Ti at 1.93–2.28 Å, 1 Sr at 3.06 Å
O ×2 at 0.2013 0.5000 0.4314; neighbours 4 Ti at 1.99–2.16 Å
O ×2 at 0.1423 0.5000 0.1197; neighbours 3 Ti at 1.96–1.97 Å, 2 Sr at 3.10–3.34 Å
O ×2 at 0.1599 0.0000 0.9039; neighbours 2 Ti at 1.84–1.90 Å, 2 Sr at 2.70 Å
O ×2 at 0.1190 0.0000 0.6113; neighbours 2 Ti at 1.77–2.25 Å, 2 Sr at 2.66 Å
O ×2 at 0.0675 0.0000 0.2971; neighbours 2 Ti at 1.81–2.14 Å, 2 Sr at 2.60 Å
Volume 259.4 Å³ per formula unit, formation energy -3.026 eV/atom

### Sr2Ti6N2O11
Space group Cm (No. 8), 42 atoms in the conventional cell
Cell: a = 14.950 Å, b = 3.824 Å, c = 9.174 Å, β = 98.63 °
Sr ×2 at 0.9431 0.5000 0.2447; neighbours 9 O at 2.58–3.38 Å, 2 N at 2.63 Å
Sr ×2 at 0.5441 0.0000 0.7791; neighbours 11 O at 2.56–3.30 Å
Ti ×2 at 0.8791 0.0000 0.9152; neighbours 6 O at 1.79–2.26 Å
Ti ×2 at 0.8341 0.0000 0.5616; neighbours 5 O at 1.80–2.23 Å, 1 N at 2.17 Å
Ti ×2 at 0.7560 0.0000 0.2463; neighbours 1 N at 1.88 Å, 5 O at 1.92–2.08 Å
Ti ×2 at 0.7336 0.5000 0.7672; neighbours 6 O at 1.73–2.18 Å
Ti ×2 at 0.6652 0.5000 0.4360; neighbours 3 O at 1.87–2.34 Å, 3 N at 1.88–2.01 Å
Ti ×2 at 0.6124 0.5000 0.1098; neighbours 1 N at 1.85 Å, 5 O at 1.88–2.15 Å
N ×2 at 0.7037 0.0000 0.4205; neighbours 4 Ti at 1.88–2.17 Å
N ×2 at 0.5654 0.5000 0.2852; neighbours 2 Ti at 1.85–1.88 Å, 2 Sr at 2.63 Å
O ×2 at 0.9337 0.0000 0.6983; neighbours 2 Ti at 1.80–2.26 Å, 2 Sr at 2.56 Å
O ×2 at 0.8749 0.0000 0.3820; neighbours 2 Ti at 1.84–2.01 Å, 2 Sr at 2.58 Å
O ×2 at 0.8466 0.0000 0.0949; neighbours 2 Ti at 1.79–2.08 Å, 2 Sr at 2.65 Å
O ×2 at 0.8638 0.5000 0.8825; neighbours 3 Ti at 1.94–2.07 Å, 2 Sr at 2.99–3.36 Å
O ×2 at 0.8007 0.5000 0.5721; neighbours 4 Ti at 1.98–2.21 Å
O ×2 at 0.7433 0.5000 0.2338; neighbours 4 Ti at 1.92–2.34 Å, 1 Sr at 2.97 Å
O ×2 at 0.7626 0.0000 0.7588; neighbours 4 Ti at 1.96–2.23 Å, 1 Sr at 3.30 Å
O ×2 at 0.6406 0.0000 0.1064; neighbours 3 Ti at 1.96–1.99 Å, 2 Sr at 3.13–3.38 Å
O ×2 at 0.6677 0.5000 0.9067; neighbours 2 Ti at 1.73–2.15 Å, 2 Sr at 2.79 Å
O ×2 at 0.6265 0.5000 0.6205; neighbours 2 Ti at 1.87–1.93 Å, 2 Sr at 2.80 Å
O ×2 at 0.5029 0.5000 0.9784; neighbours 2 Ti at 1.85–1.88 Å, 4 Sr at 2.78–3.33 Å
Volume 259.3 Å³ per formula unit, formation energy -3.014 eV/atom

### Sr2Ti6N2O11
Space group Cm (No. 8), 42 atoms in the conventional cell
Cell: a = 15.105 Å, b = 3.793 Å, c = 9.177 Å, β = 99.23 °
Sr ×2 at 0.9473 0.5000 0.2508; neighbours 2 N at 2.59 Å, 8 O at 2.61–3.37 Å
Sr ×2 at 0.5462 0.0000 0.7787; neighbours 9 O at 2.61–3.32 Å, 2 N at 2.77 Å
Ti ×2 at 0.8813 0.0000 0.9064; neighbours 6 O at 1.83–2.12 Å
Ti ×2 at 0.8316 0.0000 0.5625; neighbours 6 O at 1.80–2.20 Å
Ti ×2 at 0.7632 0.0000 0.2278; neighbours 6 O at 1.84–2.10 Å
Ti ×2 at 0.7267 0.5000 0.7633; neighbours 5 O at 1.75–2.23 Å, 1 N at 1.90 Å
Ti ×2 at 0.6648 0.5000 0.4427; neighbours 2 N at 1.81–1.92 Å, 4 O at 2.01–2.41 Å
Ti ×2 at 0.6133 0.5000 0.1123; neighbours 1 N at 1.82 Å, 5 O at 1.91–2.13 Å
N ×2 at 0.6227 0.5000 0.6167; neighbours 2 Ti at 1.81–1.90 Å, 2 Sr at 2.77 Å
N ×2 at 0.5657 0.5000 0.2823; neighbours 2 Ti at 1.82–1.92 Å, 2 Sr at 2.59 Å
O ×2 at 0.9296 0.0000 0.7022; neighbours 2 Ti at 1.80–2.12 Å, 2 Sr at 2.61 Å
O ×2 at 0.8729 0.0000 0.3845; neighbours 2 Ti at 1.84–2.01 Å, 2 Sr at 2.61 Å
O ×2 at 0.8444 0.0000 0.0975; neighbours 2 Ti at 1.84–1.92 Å, 2 Sr at 2.70 Å
O ×2 at 0.8656 0.5000 0.8874; neighbours 3 Ti at 1.92–2.22 Å, 2 Sr at 3.05–3.37 Å
O ×2 at 0.7982 0.5000 0.5689; neighbours 4 Ti at 1.97–2.23 Å
O ×2 at 0.7453 0.5000 0.2367; neighbours 4 Ti at 1.92–2.41 Å, 1 Sr at 3.03 Å
O ×2 at 0.7636 0.0000 0.7570; neighbours 4 Ti at 1.98–2.20 Å, 1 Sr at 3.32 Å
O ×2 at 0.7049 0.0000 0.4210; neighbours 4 Ti at 2.01–2.13 Å
O ×2 at 0.6454 0.0000 0.1097; neighbours 3 Ti at 1.93–1.96 Å, 1 Sr at 3.16 Å
O ×2 at 0.6658 0.5000 0.9103; neighbours 2 Ti at 1.75–2.13 Å, 2 Sr at 2.76 Å
O ×2 at 0.5015 0.5000 0.9811; neighbours 2 Ti at 1.83–1.91 Å, 4 Sr at 2.81–3.32 Å
Volume 259.5 Å³ per formula unit, formation energy -2.998 eV/atom